## Crystal structure (computed, machine-learned potential, ±4 kJ/mol per atom)

PuIO
Space group P4/nmm (No. 129), 6 atoms in the conventional cell, origin choice 2
Cell: a = 4.011 Å, c = 9.155 Å
Pu ×2 at 0.7500 0.7500 0.8702; neighbours 4 O at 2.33 Å, 4 I at 3.37 Å
I ×2 at 0.7500 0.7500 0.3287; neighbours 4 Pu at 3.37 Å
O ×2 at 0.2500 0.7500 0.0000; neighbours 4 Pu at 2.33 Å
Volume 73.6 Å³ per formula unit, formation energy -805 kJ/mol
Same arrangement of atoms: BiIO

---

## Crystal structures (±0.7 kcal/mol per atom)

NaSbSe2
Space group Pm (No. 6), 4 atoms in the conventional cell
Cell: a = 4.282 Å, b = 4.040 Å, c = 6.056 Å, β = 92.82 °
Na ×1 at 0.9945 0.0000 0.0066; neighbours 6 Se at 2.95–3.08 Å
Sb ×1 at 0.5473 0.5000 0.4461; neighbours 3 Se at 2.49–2.71 Å
Se ×1 at 0.9626 0.0000 0.5133; neighbours 2 Sb at 2.71 Å, 2 Na at 2.98–3.08 Å
Se ×1 at 0.4956 0.5000 0.0340; neighbours 1 Sb at 2.49 Å, 4 Na at 2.95 Å
Volume 104.6 Å³ per formula unit, formation energy −66 kcal/mol

V4O7
Space group P-1 (No. 2), 22 atoms in the conventional cell
Cell: a = 5.512 Å, b = 6.813 Å, c = 6.949 Å, α = 63.64 °, β = 71.51 °, γ = 76.39 °
V ×2 at 0.1915 0.0950 0.2578; neighbours 6 O at 1.88–2.13 Å, 1 V at 2.78 Å
V ×2 at 0.7248 0.3651 0.4095; neighbours 6 O at 1.90–2.03 Å
V ×2 at 0.2780 0.6249 0.0892; neighbours 6 O at 1.79–2.03 Å
V ×2 at 0.1870 0.1018 0.7559; neighbours 6 O at 1.73–2.14 Å, 1 V at 2.78 Å
O ×2 at 0.7987 0.0537 0.4273; neighbours 4 V at 1.96–2.13 Å
O ×2 at 0.8312 0.2263 0.6992; neighbours 4 V at 2.01–2.10 Å
O ×2 at 0.9720 0.8299 0.9833; neighbours 4 V at 1.95–2.14 Å
O ×2 at 0.0861 0.4013 0.2537; neighbours 3 V at 1.79–2.02 Å
O ×2 at 0.4543 0.8908 0.8724; neighbours 3 V at 1.88–1.99 Å
O ×2 at 0.4032 0.5259 0.8480; neighbours 3 V at 1.89–1.95 Å
O ×2 at 0.3558 0.3284 0.5928; neighbours 3 V at 1.73–2.03 Å
Volume 110.2 Å³ per formula unit, formation energy −644 kcal/mol